Relaxed crystal structure (computed, machine-learned potential, ±0.7 kcal/mol per atom)

Na7In2Si3Ge2P3O24
Space group P1 (No. 1), 123 atoms in the conventional cell
Cell: a = 8.784 Å, b = 8.785 Å, c = 21.385 Å, α = 90.10 °, β = 90.02 °, γ = 119.85 °
Na: neighbours 6 to 8 O at 2.28–3.04 Å
In: neighbours 6 O at 2.02–2.33 Å
Si: neighbours 4 O at 1.59–1.65 Å
Ge: neighbours 5 to 6 O at 1.79–2.12 Å
P: neighbours 4 O at 1.51–1.56 Å
O: neighbours 0 to 1 P at 1.51–1.56 Å, 0 to 1 Ge at 1.79–2.12 Å, 0 to 3 Na at 2.28–3.04 Å, 0 to 1 Si at 1.59–1.65 Å, 0 to 1 In at 2.02–2.33 Å
Volume 477.1 Å³ per formula unit, formation energy -2338 kcal/mol


Relaxed crystal structure (±1.2 kcal/mol per atom)

### Ho5CuPb3
Space group P6_3/mcm (No. 193), 18 atoms in the conventional cell
Cell: a = 9.037 Å, c = 6.511 Å
Ho ×6 at 0.0000 0.7417 0.2500; neighbours 2 Cu at 2.85 Å, 5 Pb at 3.09–3.46 Å, 10 Ho at 3.77–4.04 Å
Ho ×4 at 0.6667 0.3333 0.0000; neighbours 6 Pb at 3.24 Å, 8 Ho at 3.26–3.77 Å
Cu ×2 at 0.0000 0.0000 0.0000; neighbours 6 Ho at 2.85 Å, 2 Cu at 3.26 Å
Pb ×6 at 0.0000 0.3878 0.2500; neighbours 9 Ho at 3.09–3.46 Å
Volume 230.2 Å³ per formula unit, formation energy -137 kcal/mol